Lowest-energy products of mixtures of solids, 0 K (computed)

AcBr3 + TcBr4: no products of lower energy found
2 MnF2 + Zr -> 2 Mn + ZrF4   -45 ± 3 kcal/mol
Ce2S3 + Mn: no products of lower energy found
2 CeSe2 + Mn -> Ce2Se3 + MnSe   -32 ± 6 kcal/mol